Relaxed crystal structures (computed, ±0.03 eV/atom)

La4As2S5O4
Space group P1 (No. 1), 15 atoms in the conventional cell
Cell: a = 4.117 Å, b = 8.399 Å, c = 9.143 Å, α = 77.76 °, β = 77.21 °, γ = 89.93 °
La ×1 at 0.8619 0.3940 0.3441; neighbours 4 O at 2.37–2.48 Å, 6 S at 3.12–3.77 Å
La ×1 at 0.8611 0.8846 0.3538; neighbours 4 O at 2.40–2.49 Å, 5 S at 3.14–3.49 Å
La ×1 at 0.2218 0.5648 0.6262; neighbours 4 O at 2.34–2.39 Å, 4 S at 3.11–3.58 Å
La ×1 at 0.2268 0.0853 0.6179; neighbours 4 O at 2.34–2.38 Å, 4 S at 3.05–3.66 Å
As ×1 at 0.4578 0.7196 0.9646; neighbours 3 S at 2.22–2.34 Å
As ×1 at 0.2404 0.2319 0.9859; neighbours 3 S at 2.23–2.39 Å
S ×1 at 0.6579 0.2855 0.7774; neighbours 1 As at 2.23 Å, 5 La at 3.16–3.77 Å
S ×1 at 0.0963 0.9178 0.9567; neighbours 1 As at 2.23 Å, 2 La at 3.05–3.49 Å
S ×1 at 0.4319 0.6726 0.2154; neighbours 1 As at 2.22 Å, 5 La at 3.12–3.58 Å
S ×1 at 0.4462 0.1730 0.1973; neighbours 1 As at 2.24 Å, 5 La at 3.20–3.66 Å
S ×1 at 0.0766 0.5054 0.9827; neighbours 2 As at 2.34–2.39 Å, 2 La at 3.11–3.16 Å
O ×1 at 0.2865 0.3605 0.4848; neighbours 4 La at 2.34–2.42 Å
O ×1 at 0.2789 0.8497 0.5104; neighbours 4 La at 2.38–2.49 Å
O ×1 at 0.7835 0.6074 0.4967; neighbours 4 La at 2.34–2.47 Å
O ×1 at 0.7865 0.1050 0.4860; neighbours 4 La at 2.34–2.48 Å
Volume 300.9 Å³ per formula unit, formation energy -2.366 eV/atom

Tl2Be2CoO6F8
Space group P2_1/c (No. 14), 38 atoms in the conventional cell
Cell: a = 5.359 Å, b = 9.485 Å, c = 10.414 Å, β = 105.23 °
Be ×4 at 0.7553 0.6448 0.4038; neighbours 4 F at 1.53–1.56 Å
Tl ×4 at 0.6460 0.2897 0.3870; neighbours 1 O at 2.01 Å, 4 F at 2.09–2.25 Å
Co ×2 at 0.0000 0.5000 0.0000; neighbours 6 O at 1.78–1.91 Å
O ×4 at 0.7252 0.5221 0.0818; neighbours 1 O at 1.29 Å, 1 Co at 1.90 Å
O ×4 at 0.1424 0.9120 0.3699; neighbours 1 O at 1.29 Å, 1 Co at 1.91 Å
O ×4 at 0.1851 0.6046 0.1334; neighbours 1 Co at 1.78 Å, 1 Tl at 2.01 Å
F ×4 at 0.6423 0.7683 0.3113; neighbours 1 Be at 1.54 Å, 1 Tl at 2.24 Å
F ×4 at 0.6291 0.5045 0.3394; neighbours 1 Be at 1.56 Å, 1 Tl at 2.09 Å
F ×4 at 0.6840 0.8304 0.0383; neighbours 1 Be at 1.56 Å, 1 Tl at 2.15 Å
F ×4 at 0.0501 0.6357 0.4328; neighbours 1 Be at 1.53 Å, 1 Tl at 2.25 Å
Volume 255.4 Å³ per formula unit, formation energy -1.672 eV/atom

TiTa6C3S6
Space group C2/m (No. 12), 32 atoms in the conventional cell
Cell: a = 5.703 Å, b = 9.877 Å, c = 8.801 Å, β = 102.48 °
Ta ×8 at 0.6227 0.8335 0.3676; neighbours 3 C at 2.21 Å, 3 S at 2.51 Å
Ta ×4 at 0.1229 0.0000 0.3695; neighbours 3 C at 2.21 Å, 3 S at 2.55 Å
Ti ×2 at 0.5000 0.5000 0.0000; neighbours 6 S at 2.44 Å
C ×2 at 0.5000 0.0000 0.5000; neighbours 6 Ta at 2.21 Å
C ×4 at 0.5000 0.6677 0.5000; neighbours 6 Ta at 2.21 Å
S ×8 at 0.7733 0.8315 0.8252; neighbours 1 Ti at 2.44 Å, 3 Ta at 2.51–2.55 Å
S ×4 at 0.2788 0.0000 0.8256; neighbours 1 Ti at 2.44 Å, 3 Ta at 2.52–2.55 Å
Volume 242.0 Å³ per formula unit, formation energy -1.128 eV/atom